# Relaxed crystal structure (calculated, ±0.03 eV/atom)

Na6Al4Ta4Si7S5O48
Space group P1 (No. 1), 222 atoms in the conventional cell
Cell: a = 8.597 Å, b = 14.965 Å, c = 21.781 Å, α = 89.45 °, β = 89.49 °, γ = 89.94 °
Na: neighbours 5 to 8 O at 2.24–3.05 Å
Ta: neighbours 6 O at 1.83–2.24 Å
Al: neighbours 4 to 6 O at 1.70–2.31 Å
Si: neighbours 4 O at 1.56–1.69 Å
S: neighbours 4 O at 1.43–1.51 Å
O: neighbours 0 to 1 S at 1.43–1.51 Å, 0 to 1 Ta at 1.83–2.24 Å, 0 to 1 Si at 1.56–1.69 Å, 0 to 2 Na at 2.24–3.05 Å, 0 to 1 Al at 1.70–2.31 Å
Volume 934.0 Å³ per formula unit, formation energy -2.632 eV/atom